Relaxed crystal structures (computed, from a machine-learned potential, ±5 kJ/mol per atom)

### Rb2CaSb2
Space group Cmmm (No. 65), 10 atoms in the conventional cell
Cell: a = 4.283 Å, b = 23.745 Å, c = 4.215 Å
Rb ×4 at 0.5000 0.3438 0.5000; neighbours 1 Ca at 3.71 Å, 4 Sb at 3.78 Å, 6 Rb at 4.22–4.94 Å
Ca ×2 at 0.0000 0.0000 0.5000; neighbours 8 Sb at 3.32 Å, 2 Rb at 3.71 Å, 4 Ca at 4.22–4.28 Å
Sb ×4 at 0.5000 0.0597 0.0000; neighbours 1 Sb at 2.83 Å, 4 Ca at 3.32 Å, 4 Rb at 3.78 Å
Volume 214.4 Å³ per formula unit, formation energy -269 kJ/mol

---

### BaSi
Space group Cmcm (No. 63), 8 atoms in the conventional cell
Cell: a = 4.999 Å, b = 11.896 Å, c = 4.126 Å
Ba ×4 at 0.0000 0.3596 0.2500; neighbours 7 Si at 3.38–3.58 Å, 10 Ba at 3.93–5.00 Å
Si ×4 at 0.0000 0.0590 0.2500; neighbours 2 Si at 2.50 Å, 7 Ba at 3.38–3.58 Å
Volume 61.3 Å³ per formula unit, formation energy -97 kJ/mol